Relaxed crystal structures (computed, machine-learned potential, ±0.03 eV per atom)

W4C3O
Space group R3m (No. 160), 24 atoms in the conventional cell
Cell: a = 2.882 Å, c = 35.776 Å
W ×3 at 0.0000 0.0000 0.0991; neighbours 3 O at 2.09 Å, 3 C at 2.15 Å, 13 W at 2.82–4.03 Å
W ×3 at 0.0000 0.0000 0.0204; neighbours 6 C at 2.18–2.21 Å, 20 W at 2.82–4.04 Å
W ×3 at 0.6667 0.3333 0.2744; neighbours 6 C at 2.19 Å, 20 W at 2.82–4.04 Å
W ×3 at 0.6667 0.3333 0.1955; neighbours 3 C at 2.17 Å, 1 O at 2.18 Å, 13 W at 2.82–4.03 Å
C ×3 at 0.6667 0.3333 0.0609; neighbours 6 W at 2.15–2.21 Å
C ×3 at 0.6667 0.3333 0.9811; neighbours 6 W at 2.18–2.20 Å
C ×3 at 0.3333 0.6667 0.2345; neighbours 6 W at 2.17–2.19 Å
O ×3 at 0.6667 0.3333 0.1345; neighbours 4 W at 2.09–2.18 Å
Volume 85.8 Å³ per formula unit, formation energy -3.16 eV per formula unit

Li6MnO2F4
Space group C2/c (No. 15), 52 atoms in the conventional cell
Cell: a = 6.949 Å, b = 8.185 Å, c = 10.805 Å, β = 108.50 °
Li ×8 at 0.8990 0.5942 0.3128; neighbours 2 O at 1.88–1.91 Å, 2 F at 1.94–1.97 Å
Li ×8 at 0.8944 0.0397 0.8312; neighbours 1 O at 1.87 Å, 3 F at 1.89–1.96 Å
Li ×8 at 0.7258 0.9035 0.4899; neighbours 3 F at 1.85–1.91 Å, 1 O at 1.86 Å
Mn ×4 at 0.7500 0.2500 0.5000; neighbours 2 O at 1.97 Å, 4 F at 2.35–2.39 Å
O ×8 at 0.8127 0.5731 0.1299; neighbours 4 Li at 1.86–1.91 Å, 1 Mn at 1.97 Å
F ×8 at 0.8211 0.0239 0.6479; neighbours 4 Li at 1.89–1.97 Å, 1 Mn at 2.39 Å
F ×8 at 0.6051 0.7351 0.5638; neighbours 4 Li at 1.85–1.96 Å, 1 Mn at 2.35 Å
Volume 145.7 Å³ per formula unit, formation energy -34.20 eV per formula unit

* * *

Relaxed crystal structures (±0.05 eV/atom)

### KMg6Zn
Space group Pm (No. 6), 8 atoms in the conventional cell
Cell: a = 5.698 Å, b = 4.886 Å, c = 7.511 Å, β = 93.35 °
K ×1 at 0.3268 0.0000 0.5205
Mg ×1 at 0.6232 0.5000 0.9605
Mg ×1 at 0.1437 0.5000 0.1886
Mg ×1 at 0.8251 0.5000 0.5057
Mg ×1 at 0.8462 0.0000 0.7919
Mg ×1 at 0.3157 0.0000 0.9938
Mg ×1 at 0.8055 0.0000 0.2163
Zn ×1 at 0.1138 0.5000 0.8226
Volume 208.7 Å³ per formula unit, formation energy 0.115 eV/atom

---

### Pb3V4O3F19
Space group Cc (No. 9), 116 atoms in the conventional cell
Cell: a = 10.111 Å, b = 17.492 Å, c = 8.861 Å, β = 90.43 °
V ×4 at 0.6862 0.6150 0.7932
V ×4 at 0.2322 0.5356 0.8022
V ×4 at 0.0771 0.8478 0.7956
V ×4 at 0.0022 0.6663 0.0726
Pb ×4 at 0.2309 0.3063 0.9746
Pb ×4 at 0.9225 0.4622 0.9588
Pb ×4 at 0.8460 0.2325 0.9540
O ×4 at 0.0699 0.0828 0.6968
O ×4 at 0.3399 0.4952 0.7063
O ×4 at 0.5859 0.4219 0.6990
F ×4 at 0.0908 0.1799 0.9172
F ×4 at 0.1844 0.4527 0.9196
F ×4 at 0.7247 0.3650 0.9176
F ×4 at 0.7038 0.5447 0.9400
F ×4 at 0.3295 0.5798 0.9482
F ×4 at 0.9624 0.8757 0.9389
F ×4 at 0.8279 0.5655 0.7048
F ×4 at 0.2369 0.6326 0.7125
F ×4 at 0.9360 0.8003 0.7025
F ×4 at 0.7376 0.6995 0.6916
F ×4 at 0.0830 0.5198 0.6919
F ×4 at 0.1824 0.7813 0.6907
F ×4 at 0.8577 0.6725 0.9485
F ×4 at 0.0635 0.5865 0.9478
F ×4 at 0.0856 0.7376 0.9450
F ×4 at 0.9380 0.7466 0.1850
F ×4 at 0.9128 0.5963 0.1881
F ×4 at 0.1482 0.6578 0.1815
F ×4 at 0.0016 0.3333 0.9856
Volume 391.8 Å³ per formula unit, formation energy -2.660 eV/atom

---

### Zr6MnBi2
Space group P-62m (No. 189), 9 atoms in the conventional cell
Cell: a = 7.830 Å, c = 3.698 Å
Zr ×3 at 0.2400 0.0000 0.0000
Zr ×3 at 0.6056 0.0000 0.5000
Mn ×1 at 0.0000 0.0000 0.5000
Bi ×2 at 0.3333 0.6667 0.0000
Volume 196.4 Å³ per formula unit, formation energy -0.383 eV/atom

---

### CaH2SiO4
Space group Cc (No. 9), 64 atoms in the conventional cell
Cell: a = 4.010 Å, b = 20.712 Å, c = 8.815 Å, β = 101.30 °
Ca ×4 at 0.4372 0.7655 0.5954
Ca ×4 at 0.8573 0.4860 0.4241
Si ×4 at 0.2291 0.3865 0.8872
Si ×4 at 0.3384 0.8616 0.1292
H ×4 at 0.4010 0.5531 0.1687
H ×4 at 0.2796 0.6982 0.8428
H ×4 at 0.5771 0.6501 0.8707
H ×4 at 0.4152 0.6054 0.0422
O ×4 at 0.0111 0.8386 0.9937
O ×4 at 0.0082 0.7083 0.6800
O ×4 at 0.3612 0.5454 0.3356
O ×4 at 0.5114 0.8468 0.7509
O ×4 at 0.7437 0.4003 0.2708
O ×4 at 0.4709 0.6846 0.9276
O ×4 at 0.4121 0.5589 0.0548
O ×4 at 0.0280 0.4110 0.0272
Volume 89.7 Å³ per formula unit, formation energy -2.452 eV/atom